## Crystal structure (computed, ±0.03 eV per atom)

Na2GdTa5O15
Space group Cmm2 (No. 35), 92 atoms in the conventional cell
Cell: a = 17.565 Å, b = 17.595 Å, c = 3.905 Å
Na ×4; neighbours 7 O at 2.54–3.05 Å
Na ×4; neighbours 6 O at 2.42–2.95 Å
Gd ×4; neighbours 12 O at 2.43–2.93 Å
Ta ×2; neighbours 6 O at 1.85–2.06 Å
Ta ×2; neighbours 6 O at 1.82–2.08 Å
Ta ×8; neighbours 6 O at 1.91–2.03 Å
Ta ×8; neighbours 6 O at 1.89–2.03 Å
O ×8; neighbours 2 Ta at 1.91–2.03 Å, 1 Gd at 2.54 Å
O ×8; neighbours 2 Ta at 1.93–2.02 Å, 1 Gd at 2.56 Å
O ×4; neighbours 2 Ta at 1.97 Å, 2 Na at 2.60–3.05 Å
O ×4; neighbours 2 Ta at 1.95 Å, 1 Na at 2.42 Å
O ×2; neighbours 2 Ta at 1.85–2.06 Å, 2 Na at 2.85 Å
O ×2; neighbours 2 Ta at 1.82–2.08 Å, 2 Na at 2.95 Å
O ×8; neighbours 2 Ta at 1.99 Å, 2 Gd at 2.62–2.93 Å, 1 Na at 2.94 Å
O ×8; neighbours 2 Ta at 2.01 Å, 2 Gd at 2.43–2.63 Å
O ×8; neighbours 2 Ta at 1.92–1.99 Å, 2 Na at 2.54–3.00 Å
O ×8; neighbours 2 Ta at 1.89–1.97 Å, 1 Na at 2.45 Å
Volume 301.7 Å³ per formula unit, formation energy −70.98 eV per formula unit